## Crystal structures (calculated, from a machine-learned potential, ±0.05 eV per atom)

### ReAg3
Space group P6_3/mmc (No. 194), 8 atoms in the conventional cell
Cell: a = 5.739 Å, c = 4.584 Å
Re ×2 at 0.6667 0.3333 0.2500; neighbours 12 Ag at 2.82–2.87 Å
Ag ×6 at 0.3361 0.1680 0.7500; neighbours 4 Re at 2.82–2.87 Å, 8 Ag at 2.84–2.89 Å
Volume 65.4 Å³ per formula unit, formation energy 3.60 eV per formula unit

### ReAg3
Space group Fm-3m (No. 225), 16 atoms in the conventional cell
Cell: a = 6.412 Å
Re ×4 at 0.5000 0.5000 0.5000; neighbours 14 Ag at 2.78–3.21 Å
Ag ×8 at 0.7500 0.7500 0.7500; neighbours 4 Re at 2.78 Å, 10 Ag at 2.78–3.21 Å
Ag ×4 at 0.5000 0.0000 0.5000; neighbours 8 Ag at 2.78 Å, 6 Re at 3.21 Å
Volume 65.9 Å³ per formula unit, formation energy 3.69 eV per formula unit

## Crystal structures (±5 kJ/mol per atom)

RhAg3
Space group Fm-3m (No. 225), 16 atoms in the conventional cell
Cell: a = 6.353 Å
Ag ×8 at 0.7500 0.7500 0.2500; neighbours 4 Rh at 2.75 Å, 10 Ag at 2.75–3.18 Å
Ag ×4 at 0.5000 0.0000 0.0000; neighbours 8 Ag at 2.75 Å, 6 Rh at 3.18 Å
Rh ×4 at 0.5000 0.5000 0.0000; neighbours 14 Ag at 2.75–3.18 Å
Volume 64.1 Å³ per formula unit, formation energy 97 kJ/mol
Same arrangement of atoms: YCd3, Mg3Cd, RePb3, Yb3Pm

RhAg3
Space group Pm-3m (No. 221), 4 atoms in the conventional cell
Cell: a = 3.996 Å
Ag ×3 at 0.0000 0.5000 0.5000; neighbours 8 Ag at 2.83 Å, 4 Rh at 2.83 Å
Rh ×1 at 0.0000 0.0000 0.0000; neighbours 12 Ag at 2.83 Å
Volume 63.8 Å³ per formula unit, formation energy 96 kJ/mol
Same arrangement of atoms: Dy3Zr, Fe3Al, FeTl3, CaTl3